Relaxed crystal structures (calculated, ±5 kJ/mol per atom)

### HoSi2
Space group P6/mmm (No. 191), 3 atoms in the conventional cell
Cell: a = 4.061 Å, c = 3.861 Å
Ho ×1 at 0.0000 0.0000 0.0000; neighbours 12 Si at 3.04 Å, 8 Ho at 3.86–4.06 Å
Si ×2 at 0.3333 0.6667 0.5000; neighbours 3 Si at 2.34 Å, 6 Ho at 3.04 Å
Volume 55.2 Å³ per formula unit, formation energy -158 kJ/mol
Same arrangement of atoms: ThSi2, PuSi2, SmGa2, CaGa2

---

### WP2O8
Space group P2_1/c (No. 14), 44 atoms in the conventional cell
Cell: a = 4.791 Å, b = 12.837 Å, c = 10.690 Å, β = 110.14 °
P ×4 at 0.6836 0.0942 0.3807; neighbours 4 O at 1.49–1.57 Å
P ×4 at 0.6181 0.7595 0.2968; neighbours 4 O at 1.45–1.61 Å
W ×4 at 0.1006 0.5650 0.7813; neighbours 6 O at 1.68–2.17 Å
O ×4 at 0.8021 0.8300 0.2340; neighbours 1 P at 1.57 Å, 1 W at 1.90 Å
O ×4 at 0.5783 0.3364 0.1578; neighbours 1 P at 1.55 Å, 1 W at 1.92 Å
O ×4 at 0.7834 0.6823 0.3922; neighbours 1 P at 1.45 Å
O ×4 at 0.6130 0.5446 0.1298; neighbours 1 P at 1.53 Å, 1 W at 1.97 Å
O ×4 at 0.1143 0.5477 0.6282; neighbours 1 W at 1.68 Å
O ×4 at 0.1954 0.9604 0.7182; neighbours 1 P at 1.54 Å, 1 W at 1.95 Å
O ×4 at 0.6218 0.2105 0.3348; neighbours 2 P at 1.57–1.61 Å
O ×4 at 0.8990 0.0961 0.5194; neighbours 1 P at 1.49 Å, 1 W at 2.17 Å
Volume 154.3 Å³ per formula unit, formation energy -2419 kJ/mol

Relaxed crystal structure (±0.05 eV/atom)

MgHo2Si2
Space group P4/mbm (No. 127), 10 atoms in the conventional cell
Cell: a = 7.096 Å, c = 4.155 Å
Ho ×4 at 0.6778 0.1778 0.5000; neighbours 6 Si at 2.91–2.99 Å, 4 Mg at 3.34 Å, 7 Ho at 3.57–4.15 Å
Mg ×2 at 0.0000 0.0000 0.0000; neighbours 4 Si at 2.83 Å, 8 Ho at 3.34 Å
Si ×4 at 0.1188 0.6188 0.0000; neighbours 1 Si at 2.38 Å, 2 Mg at 2.83 Å, 6 Ho at 2.91–2.99 Å
Volume 104.6 Å³ per formula unit, formation energy -0.774 eV/atom
Same arrangement of atoms: MgNd2Si2, MgTb2Si2, Sc2AlSi2, MgTb2Ge2

Crystal structures of Sm3Ho (±3 kJ/mol)

1) Pm-3m, 126.2 Å³ per formula unit, relative energy 4.0 kJ/mol; a = 5.016 Å
   Sm (0.000, 0.500, 0.500): 8 Sm at 3.55 Å, 4 Ho at 3.55 Å
   Ho (0.000, 0.000, 0.000): 12 Sm at 3.55 Å

2) I4/mmm, 126.2 Å³ per formula unit, relative energy 3.9 kJ/mol; a = 5.025 Å, c = 9.995 Å
   Sm (0.500, 0.000, 0.750): 8 Sm at 3.54 Å, 4 Ho at 3.54 Å
   Sm (0.500, 0.500, 0.000): 8 Sm at 3.54 Å, 4 Ho at 3.55 Å
   Ho (0.000, 0.000, 0.000): 12 Sm at 3.54 Å

3) P6_3/mmc, 127.7 Å³ per formula unit, relative energy 0.0 kJ/mol; a = 7.170 Å, c = 5.737 Å
   Sm (0.168, 0.335, 0.250): 4 Ho at 3.53–3.58 Å, 8 Sm at 3.54–3.61 Å
   Ho (0.333, 0.667, 0.750): 12 Sm at 3.53–3.58 Å